Relaxed crystal structure (computed, machine-learned potential, ±0.03 eV per atom)

### KClO2
Space group Cmcm (No. 63), 16 atoms in the conventional cell
Cell: a = 6.117 Å, b = 6.291 Å, c = 7.226 Å
K ×4 at 0.5000 0.0000 0.0000; neighbours 8 O at 2.78–2.99 Å, 8 Cl at 3.46–3.80 Å
Cl ×4 at 0.0000 0.0311 0.2500; neighbours 2 O at 1.57 Å, 8 K at 3.46–3.80 Å
O ×8 at 0.2070 0.1785 0.2500; neighbours 1 Cl at 1.57 Å, 4 K at 2.78–2.99 Å
Volume 69.5 Å³ per formula unit, formation energy -3.32 eV per formula unit